# Relaxed crystal structures (calculated, machine-learned potential, ±0.03 eV/atom)

Hg12SbBrCl2O6
Space group P3 (No. 143), 66 atoms in the conventional cell
Cell: a = 13.360 Å, c = 9.349 Å
Hg ×3 at 0.8415 0.3440 0.2671; neighbours 2 O at 2.08–2.72 Å, 1 Hg at 2.53 Å, 1 Br at 3.14 Å
Hg ×3 at 0.1264 0.5961 0.0505; neighbours 2 O at 2.45–2.50 Å, 1 Hg at 2.65 Å, 1 Br at 3.20 Å
Hg ×3 at 0.2533 0.4804 0.5995; neighbours 2 O at 2.15–2.71 Å, 1 Hg at 2.52 Å, 1 Cl at 2.90 Å, 1 Br at 3.04 Å
Hg ×3 at 0.8596 0.6661 0.5772; neighbours 1 O at 2.35 Å, 2 Cl at 2.53–3.20 Å, 1 Hg at 2.55 Å
Hg ×3 at 0.2234 0.8595 0.2692; neighbours 1 O at 2.12 Å, 1 Hg at 2.55 Å
Hg ×3 at 0.3430 0.0041 0.9904
Hg ×3 at 0.4054 0.3361 0.9992; neighbours 2 O at 2.36–2.42 Å, 2 Hg at 2.65 Å
Hg ×3 at 0.0148 0.4948 0.4048; neighbours 1 O at 2.20 Å, 1 Hg at 2.53 Å, 2 Cl at 2.63–2.99 Å
Hg ×3 at 0.7028 0.8139 0.7264; neighbours 1 O at 2.09 Å, 1 Hg at 2.52 Å
Hg ×3 at 0.2146 0.1411 0.9341; neighbours 2 O at 2.33–2.67 Å, 1 Hg at 2.65 Å, 1 Br at 3.31 Å
Hg ×3 at 0.6984 0.5164 0.7339; neighbours 1 O at 2.09 Å, 1 Hg at 2.55 Å, 1 Cl at 3.03 Å, 1 Br at 3.15 Å
Hg ×3 at 0.1427 0.9737 0.3932; neighbours 2 O at 2.21–2.52 Å, 1 Hg at 2.55 Å, 1 Br at 3.00 Å
Sb ×1 at 0.3333 0.6667 0.3121; neighbours 6 O at 1.98 Å
Sb ×1 at 0.6667 0.3333 0.0053; neighbours 6 O at 1.98–2.00 Å
Sb ×1 at 0.0000 0.0000 0.6756; neighbours 6 O at 1.99 Å
Br ×1 at 0.0000 0.0000 0.1640; neighbours 6 Hg at 3.00–3.31 Å
Br ×1 at 0.3333 0.6667 0.8285; neighbours 6 Hg at 3.04–3.20 Å
Br ×1 at 0.6667 0.3333 0.4999; neighbours 6 Hg at 3.14 Å
Cl ×3 at 0.7234 0.0479 0.3383; neighbours 2 Hg at 2.53–2.99 Å
Cl ×3 at 0.4520 0.4580 0.6733; neighbours 4 Hg at 2.63–3.20 Å
O ×3 at 0.4679 0.7103 0.1839; neighbours 1 Sb at 1.99 Å, 3 Hg at 2.12–2.50 Å
O ×3 at 0.5900 0.3978 0.8865; neighbours 1 Sb at 1.98 Å, 2 Hg at 2.09–2.42 Å
O ×3 at 0.9633 0.8678 0.5444; neighbours 1 Sb at 2.00 Å, 3 Hg at 2.21–2.52 Å
O ×3 at 0.8713 0.9009 0.8083; neighbours 1 Sb at 1.99 Å, 3 Hg at 2.09–2.67 Å
O ×3 at 0.3826 0.5823 0.4427; neighbours 1 Sb at 1.98 Å, 3 Hg at 2.15–2.71 Å
O ×3 at 0.7082 0.2380 0.1293; neighbours 1 Sb at 2.00 Å, 3 Hg at 2.08–2.72 Å
Volume 481.5 Å³ per formula unit, formation energy -0.554 eV/atom

Hg3S2BrCl
Space group C2/m (No. 12), 56 atoms in the conventional cell
Cell: a = 17.177 Å, b = 9.329 Å, c = 9.065 Å, β = 90.59 °
Hg ×8 at 0.3769 0.7295 0.3074; neighbours 2 S at 2.42 Å, 2 Cl at 2.72–2.96 Å, 1 Br at 3.36 Å
Hg ×4 at 0.0257 0.5000 0.2741; neighbours 2 S at 2.40 Å, 2 Cl at 2.81–3.18 Å, 1 Br at 3.14 Å
Hg ×4 at 0.2500 0.7500 0.0000; neighbours 2 S at 2.41 Å, 4 Br at 3.16 Å
Hg ×4 at 0.2285 0.0000 0.2944; neighbours 2 S at 2.40 Å, 2 Cl at 2.74–3.01 Å, 1 Br at 3.35 Å
Hg ×4 at 0.5000 0.2676 0.0000; neighbours 2 S at 2.40 Å, 4 Br at 3.07–3.30 Å
S ×8 at 0.2381 0.7449 0.2641; neighbours 3 Hg at 2.40 Å
S ×8 at 0.0152 0.7561 0.2630; neighbours 3 Hg at 2.40–2.42 Å
Br ×4 at 0.3740 0.5000 0.0220; neighbours 7 Hg at 3.07–3.36 Å
Br ×4 at 0.3744 0.0000 0.0148; neighbours 5 Hg at 3.14–3.30 Å
Cl ×4 at 0.3756 0.0000 0.4772; neighbours 5 Hg at 2.81–3.18 Å
Cl ×4 at 0.1171 0.0000 0.5079; neighbours 3 Hg at 2.72–2.74 Å
Volume 181.6 Å³ per formula unit, formation energy -0.480 eV/atom

NIBrCl
Space group P1 (No. 1), 16 atoms in the conventional cell
Cell: a = 6.000 Å, b = 8.639 Å, c = 10.817 Å, α = 89.86 °, β = 89.91 °, γ = 74.00 °
I ×1 at 0.7765 0.9220 0.8798; neighbours 1 Cl at 2.37 Å, 3 Br at 2.88–3.01 Å
I ×1 at 0.7237 0.5779 0.3796; neighbours 1 Cl at 2.37 Å, 3 Br at 2.88–3.01 Å
I ×1 at 0.2114 0.0780 0.1203; neighbours 1 Cl at 2.37 Å, 3 Br at 2.88–3.01 Å
I ×1 at 0.2886 0.4223 0.6205; neighbours 1 Cl at 2.37 Å, 3 Br at 2.88–3.01 Å
Br ×1 at 0.7075 0.0899 0.1128; neighbours 3 I at 2.88–3.01 Å
Br ×1 at 0.7925 0.4103 0.6131; neighbours 3 I at 2.88–3.01 Å
Br ×1 at 0.2791 0.9131 0.8863; neighbours 3 I at 2.88–3.01 Å
Br ×1 at 0.2211 0.5870 0.3860; neighbours 3 I at 2.88–3.01 Å
N ×1 at 0.2394 0.5377 0.0704
N ×1 at 0.2671 0.9492 0.5669
N ×1 at 0.7735 0.4621 0.9296
N ×1 at 0.7190 0.0511 0.4331
Cl ×1 at 0.8234 0.8049 0.6803; neighbours 1 I at 2.37 Å
Cl ×1 at 0.6779 0.6940 0.1794; neighbours 1 I at 2.37 Å
Cl ×1 at 0.1654 0.1928 0.3207; neighbours 1 I at 2.37 Å
Cl ×1 at 0.3339 0.3077 0.8213; neighbours 1 I at 2.37 Å
Volume 134.7 Å³ per formula unit, formation energy 1.218 eV/atom

SbI3Br2Cl6
Space group P-1 (No. 2), 12 atoms in the conventional cell
Cell: a = 7.083 Å, b = 7.184 Å, c = 7.693 Å, α = 87.75 °, β = 82.78 °, γ = 81.71 °
Sb ×1 at 0.0000 0.5000 0.5000; neighbours 6 Cl at 2.34–2.40 Å
I ×2 at 0.3371 0.7700 0.8277; neighbours 1 Br at 2.48 Å, 1 I at 2.90 Å
I ×1 at 0.0000 0.0000 0.0000; neighbours 2 I at 2.90 Å
Br ×2 at 0.5087 0.7501 0.0914; neighbours 1 I at 2.48 Å
Cl ×2 at 0.8511 0.2197 0.4986; neighbours 1 Sb at 2.40 Å
Cl ×2 at 0.9044 0.5241 0.8018; neighbours 1 Sb at 2.34 Å
Cl ×2 at 0.2909 0.3115 0.5547; neighbours 1 Sb at 2.37 Å
Volume 384.2 Å³ per formula unit, formation energy -0.467 eV/atom

K2BrCl
Space group R-3m (No. 166), 12 atoms in the conventional cell
Cell: a = 4.505 Å, c = 22.121 Å
K ×6 at 0.0000 0.0000 0.7460; neighbours 3 Cl at 3.14 Å, 3 Br at 3.24 Å
Br ×3 at 0.6667 0.3333 0.8333; neighbours 6 K at 3.24 Å
Cl ×3 at 0.3333 0.6667 0.6667; neighbours 6 K at 3.14 Å
Volume 129.6 Å³ per formula unit, formation energy -2.131 eV/atom
Same arrangement of atoms: NaGdS2, LiTiO2, CaMnSe2, NaLuS2

K5BrCl4
Space group R-3m (No. 166), 30 atoms in the conventional cell
Cell: a = 4.443 Å, c = 54.447 Å
K ×6 at 0.0000 0.0000 0.1012; neighbours 6 Cl at 3.12 Å
K ×3 at 0.3333 0.6667 0.1667; neighbours 6 Cl at 3.13 Å
K ×6 at 0.6667 0.3333 0.0359; neighbours 3 Cl at 3.12 Å, 3 Br at 3.23 Å
Br ×3 at 0.6667 0.3333 0.3333; neighbours 6 K at 3.23 Å
Cl ×6 at 0.3333 0.6667 0.2649; neighbours 6 K at 3.12 Å
Cl ×6 at 0.0000 0.0000 0.1995; neighbours 6 K at 3.12 Å
Volume 310.3 Å³ per formula unit, formation energy -2.210 eV/atom
Same arrangement of atoms: CeU4N5, Mn4VSe5, CoMn4S5, Zn4CdS5

---

# Relaxed crystal structure (±0.03 eV per atom)

### K2Mg2Br3Cl3O12
Space group P-1 (No. 2), 44 atoms in the conventional cell
Cell: a = 6.635 Å, b = 9.647 Å, c = 12.921 Å, α = 97.55 °, β = 95.63 °, γ = 101.12 °
K ×2 at 0.0291 0.3858 0.2189; neighbours 5 O at 2.73–3.25 Å, 2 Cl at 3.24–3.53 Å
K ×2 at 0.1216 0.0479 0.6947; neighbours 5 O at 2.51–3.29 Å, 4 Cl at 3.14–3.48 Å
Mg ×1 at 0.5000 0.5000 0.5000; neighbours 4 O at 2.02 Å
Mg ×1 at 0.5000 0.5000 0.0000; neighbours 4 O at 2.05 Å
Mg ×1 at 0.5000 0.0000 0.0000; neighbours 6 O at 2.02–2.17 Å
Mg ×1 at 0.5000 0.0000 0.5000; neighbours 6 O at 1.96–2.29 Å
Br ×2 at 0.5317 0.5758 0.2582; neighbours 2 O at 1.72–1.74 Å
Br ×2 at 0.3695 0.7403 0.6321; neighbours 1 O at 1.79 Å
Br ×2 at 0.2210 0.2485 0.9213; neighbours 1 O at 1.78 Å
Cl ×2 at 0.8868 0.9212 0.8795; neighbours 1 O at 1.67 Å, 2 K at 3.22–3.24 Å
Cl ×2 at 0.8690 0.2724 0.6265; neighbours 1 O at 1.68 Å, 2 K at 3.14–3.53 Å
Cl ×2 at 0.6513 0.0708 0.7536; neighbours 2 O at 1.91–1.94 Å, 2 K at 3.32–3.48 Å
O ×2 at 0.8033 0.7737 0.5471; neighbours 2 O at 1.31–1.37 Å, 1 K at 3.29 Å
O ×2 at 0.7038 0.2909 0.0050; neighbours 2 O at 1.32–1.37 Å, 1 K at 3.25 Å
O ×2 at 0.6524 0.9608 0.8661; neighbours 2 Cl at 1.67–1.91 Å, 1 Mg at 2.12 Å
O ×2 at 0.6392 0.1658 0.6303; neighbours 2 Cl at 1.68–1.94 Å, 1 Mg at 2.16 Å
O ×2 at 0.5964 0.5233 0.6561; neighbours 1 Br at 1.74 Å, 1 Mg at 2.02 Å, 1 K at 2.75 Å
O ×2 at 0.6183 0.4986 0.8595; neighbours 1 Br at 1.72 Å, 1 Mg at 2.05 Å, 1 K at 2.74 Å
O ×2 at 0.7284 0.1926 0.0645; neighbours 1 O at 1.32 Å, 1 Mg at 2.17 Å, 1 K at 2.87 Å
O ×2 at 0.7830 0.8992 0.5238; neighbours 1 O at 1.31 Å, 1 Mg at 2.29 Å, 2 K at 2.99–3.04 Å
O ×2 at 0.2833 0.3371 0.5320; neighbours 1 O at 1.37 Å, 1 Mg at 2.03 Å
O ×2 at 0.2491 0.5736 0.9385; neighbours 1 O at 1.37 Å, 1 Mg at 2.06 Å, 1 K at 2.73 Å
O ×2 at 0.6768 0.9098 0.0963; neighbours 1 Br at 1.78 Å, 1 Mg at 2.02 Å, 1 K at 2.84 Å
O ×2 at 0.6914 0.1057 0.4170; neighbours 1 Br at 1.79 Å, 1 Mg at 1.96 Å, 1 K at 2.51 Å
Volume 399.0 Å³ per formula unit, formation energy −14.42 eV per formula unit